Crystal structures (computed, ±0.03 eV per atom)

### Mo3WTe2Se6
Space group P3m1 (No. 156), 12 atoms in the conventional cell
Cell: a = 3.331 Å, c = 35.879 Å
Te ×1 at 0.3333 0.6667 0.3362; neighbours 3 Mo at 2.69 Å
Te ×1 at 0.3333 0.6667 0.2318; neighbours 3 Mo at 2.69 Å
Mo ×1 at 0.3333 0.6667 0.0948; neighbours 6 Se at 2.53 Å
Mo ×1 at 0.3333 0.6667 0.4725; neighbours 6 Se at 2.53 Å
Mo ×1 at 0.6667 0.3333 0.2840; neighbours 6 Te at 2.69 Å, 6 Mo at 3.33 Å
W ×1 at 0.6667 0.3333 0.6516; neighbours 6 Se at 2.54 Å
Se ×1 at 0.3333 0.6667 0.6976; neighbours 3 W at 2.54 Å
Se ×1 at 0.6667 0.3333 0.0489; neighbours 3 Mo at 2.53 Å
Se ×1 at 0.6667 0.3333 0.4266; neighbours 3 Mo at 2.53 Å
Se ×1 at 0.6667 0.3333 0.1408; neighbours 3 Mo at 2.53 Å
Se ×1 at 0.6667 0.3333 0.5184; neighbours 3 Mo at 2.53 Å
Se ×1 at 0.3333 0.6667 0.6055; neighbours 3 W at 2.54 Å
Volume 344.8 Å³ per formula unit, formation energy -6.98 eV per formula unit

### KGdMo2O8
Space group Pbcn (No. 60), 48 atoms in the conventional cell
Cell: a = 5.097 Å, b = 17.992 Å, c = 7.980 Å
K ×4 at 0.5000 0.7299 0.2500; neighbours 8 O at 2.67–3.30 Å
Gd ×4 at 0.5000 0.4935 0.2500; neighbours 8 O at 2.31–2.51 Å
Mo ×8 at 0.5192 0.1032 0.0180; neighbours 6 O at 1.72–2.74 Å
O ×8 at 0.6129 0.1909 0.4757; neighbours 1 Mo at 1.72 Å, 2 K at 2.67–2.76 Å
O ×8 at 0.7743 0.3969 0.3408; neighbours 1 Mo at 1.76 Å, 1 Gd at 2.35 Å, 1 K at 3.30 Å
O ×8 at 0.7523 0.4654 0.0041; neighbours 2 Mo at 1.85–2.74 Å, 2 Gd at 2.40–2.51 Å
O ×8 at 0.7398 0.0956 0.1918; neighbours 2 Mo at 1.79–2.67 Å, 1 Gd at 2.31 Å, 1 K at 2.79 Å
Volume 183.0 Å³ per formula unit, formation energy -30.59 eV per formula unit

### CuGaSeS
Space group I2_12_12_1 (No. 24), 16 atoms in the conventional cell
Cell: a = 5.433 Å, b = 5.490 Å, c = 10.740 Å
Ga ×4 at 0.5000 0.2500 0.8780; neighbours 2 S at 2.30 Å, 2 Se at 2.39 Å
Cu ×4 at 0.0000 0.7500 0.8888; neighbours 2 S at 2.30 Å, 2 Se at 2.42 Å
Se ×4 at 0.2440 0.5000 0.7500; neighbours 2 Ga at 2.39 Å, 2 Cu at 2.42 Å
S ×4 at 0.7500 0.4898 0.0000; neighbours 2 Ga at 2.30 Å, 2 Cu at 2.30 Å
Volume 80.1 Å³ per formula unit, formation energy -2.83 eV per formula unit

* * *

Crystal structures (±0.05 eV per atom)

U3O10
Space group P-1 (No. 2), 13 atoms in the conventional cell
Cell: a = 5.505 Å, b = 5.781 Å, c = 7.341 Å, α = 75.99 °, β = 73.19 °, γ = 74.13 °
U ×1; neighbours 6 O at 1.84–2.36 Å
U ×2; neighbours 7 O at 1.78–2.47 Å
O ×2; neighbours 2 U at 1.84–2.47 Å
O ×2; neighbours 2 U at 2.26–2.35 Å
O ×2; neighbours 3 U at 2.13–2.35 Å
O ×2; neighbours 2 U at 1.86–2.36 Å
O ×2; neighbours 1 U at 1.78 Å
Volume 211.7 Å³ per formula unit, formation energy -35.55 eV per formula unit

---

PmGdCu2
Space group Fm-3m (No. 225), 16 atoms in the conventional cell
Cell: a = 7.005 Å
Pm ×4; neighbours 8 Cu at 3.03 Å, 6 Gd at 3.50 Å, 12 Pm at 4.95 Å
Gd ×4; neighbours 8 Cu at 3.03 Å, 6 Pm at 3.50 Å
Cu ×8; neighbours 4 Gd at 3.03 Å, 4 Pm at 3.03 Å
Volume 85.9 Å³ per formula unit, formation energy -0.72 eV per formula unit

---

Mg2NdCu9
Space group P6_3/mmc (No. 194), 24 atoms in the conventional cell
Cell: a = 5.024 Å, c = 16.145 Å
Nd ×2; neighbours 18 Cu at 2.90–3.25 Å, 2 Mg at 3.52 Å, 6 Nd at 5.02 Å
Mg ×4; neighbours 12 Cu at 2.87–2.95 Å, 3 Mg at 3.08 Å, 1 Nd at 3.52 Å
Cu ×2; neighbours 9 Cu at 2.52–2.90 Å, 3 Nd at 2.90 Å
Cu ×12; neighbours 7 Cu at 2.45–2.53 Å, 3 Mg at 2.87–2.90 Å, 2 Nd at 3.25 Å
Cu ×2; neighbours 9 Cu at 2.53–2.90 Å, 3 Nd at 2.90 Å
Cu ×2; neighbours 6 Cu at 2.45 Å, 6 Mg at 2.95 Å
Volume 176.4 Å³ per formula unit, formation energy -1.77 eV per formula unit

---

NiTi3S6
Space group P-31c (No. 163), 20 atoms in the conventional cell
Cell: a = 5.853 Å, c = 11.285 Å
Ti ×4; neighbours 6 S at 2.40–2.46 Å
Ti ×2; neighbours 6 S at 2.42 Å
Ni ×2; neighbours 6 S at 2.38 Å
S ×12; neighbours 1 Ni at 2.38 Å, 3 Ti at 2.40–2.46 Å
Volume 167.4 Å³ per formula unit, formation energy -13.52 eV per formula unit

---

Zr3Ni3Sb4
Space group I-43d (No. 220), 40 atoms in the conventional cell
Cell: a = 9.038 Å
Zr ×12; neighbours 4 Ni at 2.77 Å, 8 Sb at 3.12–3.14 Å, 8 Zr at 4.23 Å
Ni ×12; neighbours 4 Sb at 2.52 Å, 4 Zr at 2.77 Å
Sb ×16; neighbours 3 Ni at 2.52 Å, 6 Zr at 3.12–3.14 Å
Volume 184.6 Å³ per formula unit, formation energy -7.76 eV per formula unit

---

SiO2
Space group P1 (No. 1), 72 atoms in the conventional cell
Cell: a = 5.098 Å, b = 13.059 Å, c = 21.225 Å, α = 89.98 °, β = 89.97 °, γ = 89.48 °
Si: neighbours 4 O at 1.60 Å
O: neighbours 2 Si at 1.60 Å
Volume 58.9 Å³ per formula unit, formation energy -9.47 eV per formula unit

---

BaDyCr4O12
Space group P1 (No. 1), 18 atoms in the conventional cell
Cell: a = 5.243 Å, b = 5.510 Å, c = 8.763 Å, α = 88.26 °, β = 83.85 °, γ = 70.19 °
Ba ×1; neighbours 10 O at 2.74–3.17 Å
Dy ×1; neighbours 9 O at 2.24–3.05 Å
Cr ×1; neighbours 4 O at 1.66–1.73 Å
Cr ×1; neighbours 6 O at 1.59–2.47 Å
Cr ×1; neighbours 6 O at 1.64–2.22 Å
Cr ×1; neighbours 5 O at 1.70–2.11 Å
O ×1; neighbours 1 Cr at 1.67 Å, 1 Dy at 2.33 Å
O ×1; neighbours 2 Cr at 1.86–1.93 Å, 1 Dy at 2.24 Å, 1 Ba at 2.82 Å
O ×1; neighbours 2 Cr at 1.77–1.86 Å, 1 Ba at 2.86 Å, 1 Dy at 2.99 Å
O ×1; neighbours 2 Cr at 1.66–2.22 Å, 1 Ba at 2.74 Å
O ×1; neighbours 2 Cr at 1.73–1.95 Å, 1 Dy at 2.33 Å
O ×1; neighbours 2 Cr at 1.83–2.11 Å, 1 Dy at 2.27 Å, 1 Ba at 3.17 Å
O ×1; neighbours 2 Cr at 1.83–1.97 Å, 1 Dy at 2.45 Å, 1 Ba at 2.77 Å
O ×1; neighbours 2 Cr at 1.72–1.90 Å, 1 Ba at 2.74 Å
O ×1; neighbours 2 Cr at 1.66–2.47 Å, 2 Dy at 2.28–3.05 Å
O ×1; neighbours 1 Cr at 1.59 Å, 2 Ba at 2.82–2.98 Å
O ×1; neighbours 2 Cr at 1.70–2.10 Å, 1 Dy at 2.50 Å
O ×1; neighbours 1 Cr at 1.64 Å, 2 Ba at 2.76–3.01 Å
Volume 236.8 Å³ per formula unit, formation energy -40.32 eV per formula unit

---

WI4
Space group Pbcn (No. 60), 120 atoms in the conventional cell
Cell: a = 14.567 Å, b = 21.796 Å, c = 14.857 Å
W ×8; neighbours 2 W at 2.46 Å, 5 I at 2.76–2.83 Å
W ×8; neighbours 2 W at 2.46 Å, 5 I at 2.75–2.86 Å
W ×8; neighbours 2 W at 2.46 Å, 5 I at 2.75–2.83 Å
I ×8; neighbours 2 W at 2.76 Å
I ×8; neighbours 2 W at 2.75 Å
I ×8; neighbours 2 W at 2.76 Å
I ×8; neighbours 2 W at 2.76 Å
I ×8; neighbours 2 W at 2.76 Å
I ×8; neighbours 2 W at 2.76 Å
I ×4; neighbours 2 W at 2.83 Å
I ×8; neighbours 1 W at 2.83 Å, 1 I at 3.23 Å
I ×4; neighbours 2 W at 2.86 Å
I ×8; neighbours 2 I at 2.74–3.23 Å
I ×8; neighbours 1 I at 2.74 Å
I ×8; neighbours 1 I at 2.72 Å
I ×8; neighbours 1 I at 2.72 Å
Volume 196.5 Å³ per formula unit, formation energy -0.38 eV per formula unit